Reaction energies between solids at 0 K (calculated, machine-learned potential)

V2O5 + 3 CdO ⟶ Cd3V2O8
Formation energies (eV): V2O5 -16.271; CdO -2.662; Cd3V2O8 -25.245.
ΔE = 1×(-25.245) − 1×(-16.271) − 3×(-2.662) ≈ -0.99 ± 0.2 eV

AlF3 + MgF2 ⟶ MgAlF5
Formation energies (eV): AlF3 -15.70; MgF2 -11.68; MgAlF5 -27.06.
ΔE = 1×(-27.06) − 1×(-15.70) − 1×(-11.68) = 0.32 ± 0.05 eV

2 Ta2O5 + K2O ⟶ K2Ta4O11
Formation energies (eV): Ta2O5 -21.479; K2O -3.628; K2Ta4O11 -51.323.
ΔE = 1×(-51.323) − 2×(-21.479) − 1×(-3.628) ≈ -4.74 ± 0.3 eV

GeO2 + 2 HgO ⟶ Hg2GeO4
Formation energies (eV): GeO2 -6.01; HgO -0.93; Hg2GeO4 -7.85.
ΔE = 1×(-7.85) − 1×(-6.01) − 2×(-0.93) = 0.02 ± 0.12 eV

Bond lengths by coordination number

bond     neighbours  average length, median (Å)  average length, middle 80% (Å)  crystals  example
V(V)–O   6           1.87                        1.85–1.89                       83        BaCaYVO6
Nb(V)–O  6           1.98                        1.95–2.00                       473       BaSrYNbO6
Ta(V)–O  6           1.98                        1.95–2.01                       488       Ba2LaTaO6

V–O: neighbours 6; average length, median 1.99 Å; average length, middle 80% 1.88–2.11 Å; crystals 2422; example SrV6O11. Nb–O: neighbours 6; average length, median 1.99 Å; average length, middle 80% 1.96–2.03 Å; crystals 2030; example Na7Ga3NbSi3P3O24. Ta–O: neighbours 6; average length, median 1.98 Å; average length, middle 80% 1.95–2.01 Å; crystals 1541; example Na3CaTa5Si3P6O36.

Lowest-energy products of mixtures of solids, 0 K

V2O5 + SnO2: no products of lower energy found
SnCl2 + Re: no products of lower energy found

Bond lengths by coordination number

| bond | neighbours | average length, median (Å) | average length, middle 80% (Å) | crystals | example |
| --- | --- | --- | --- | --- | --- |
| V–O | 4 | 1.72 | 1.70–1.80 | 1129 | LiBaNi3V2H2O10 |
| Nb–O | 4 | 1.89 | 1.84–2.04 | 51 | LiCoNbO4 |
| Ta–O | 4 | 1.91 | 1.84–2.08 | 18 | K2Ta2O5 |

Average voltages against Al, lowest structures at 0 K (±0.12 V)

composition without Al  step               Al per unit of it  voltage against Al metal (V)
VO3                     VO3 to AlVO3       0 to 1             2.30
WO4                     Al2W3O12 to AlWO4  0.67 to 1          1.95
CuS2                    CuS2 to CuAlS2     0 to 1             1.21
FeS2                    FeS2 to AlFe2S4    0 to 0.5           0.65

Polymorphs of V5O9 (±7 meV/atom)

a) P1, 140.2 Å³ per formula unit, energy above the lowest 0 meV/atom; a = 5.496 Å, b = 6.939 Å, c = 8.369 Å, α = 70.2 °, β = 74.6 °, γ = 71.7 °
   V: 6 O at 1.70–2.21 Å, 0 to 1 V at 2.76–2.80 Å
   O: 3 to 4 V at 1.70–2.21 Å

b) P-1, 140.1 Å³ per formula unit, energy above the lowest 1 meV/atom; a = 5.475 Å, b = 6.946 Å, c = 8.374 Å, α = 70.3 °, β = 74.7 °, γ = 71.7 °
   V: 6 O at 1.72–2.18 Å, 0 to 2 V at 2.79–2.87 Å
   O: 3 to 4 V at 1.72–2.18 Å

Average voltages against Li, lowest structures at 0 K (±0.19 V)

{"composition without Li": "VSiO5", "step": "Li3V2Si2O10 to Li2VSiO5", "Li per unit of it": "1.5 to 2", "voltage against Li metal (V)": "3.96"}
{"composition without Li": "VSi6O15", "step": "Li2VSi6O15 to Li3VSi6O15", "Li per unit of it": "2 to 3", "voltage against Li metal (V)": "3.03"}
{"composition without Li": "V2O5", "step": "V2O5 to LiV6O15", "Li per unit of it": "0 to 0.33", "voltage against Li metal (V)": "3.61"}
{"composition without Li": "V2O5", "step": "LiV6O15 to LiV2O5", "Li per unit of it": "0.33 to 1", "voltage against Li metal (V)": "3.50"}
{"composition without Li": "V2O5", "step": "LiV2O5 to Li9V14O35", "Li per unit of it": "1 to 1.29", "voltage against Li metal (V)": "2.21"}

Polymorphs of V4O7 (±1.7 kcal/mol)

a) P-1, 110.2 Å³ per formula unit, energy above the lowest 0.0 kcal/mol; a = 5.512 Å, b = 6.813 Å, c = 6.949 Å, α = 63.6 °, β = 71.5 °, γ = 76.4 °
   V: 6 O at 1.73–2.14 Å, 0 to 1 V at 2.78 Å
   O: 3 to 4 V at 1.73–2.14 Å

b) P1, 135.0 Å³ per formula unit, energy above the lowest 51.4 kcal/mol; a = 5.801 Å, b = 6.252 Å, c = 7.737 Å, α = 84.6 °, β = 76.1 °, γ = 83.3 °
   V: 5 to 6 O at 1.68–2.18 Å, 1 to 4 V at 2.67–2.87 Å
   O: 2 to 4 V at 1.68–2.18 Å

c) P-1, 118.9 Å³ per formula unit, energy above the lowest 51.6 kcal/mol; a = 5.602 Å, b = 6.118 Å, c = 7.495 Å, α = 74.1 °, β = 75.5 °, γ = 80.3 °
   V: 5 to 6 O at 1.63–2.14 Å, 0 to 2 V at 2.59 Å
   O: 2 to 4 V at 1.63–2.14 Å

d) P-1, 123.8 Å³ per formula unit, energy above the lowest 38.6 kcal/mol; a = 6.130 Å, b = 6.449 Å, c = 6.779 Å, α = 90.7 °, β = 91.1 °, γ = 112.5 °
   V: 5 to 6 O at 1.67–2.18 Å
   O: 2 to 4 V at 1.67–2.18 Å

e) P-1, 104.1 Å³ per formula unit, energy above the lowest 52.8 kcal/mol; a = 5.982 Å, b = 5.995 Å, c = 6.242 Å, α = 86.3 °, β = 69.6 °, γ = 83.0 °
   V: 6 to 7 O at 1.76–2.70 Å, 0 to 1 V at 2.80 Å
   O: 3 to 4 V at 1.76–2.70 Å

f) P-1, 121.4 Å³ per formula unit, energy above the lowest 13.1 kcal/mol; a = 5.112 Å, b = 6.524 Å, c = 7.546 Å, α = 90.5 °, β = 90.1 °, γ = 105.3 °
   V: 4 to 6 O at 1.66–2.33 Å, 0 to 2 V at 2.84–2.86 Å
   O: 2 to 4 V at 1.66–2.33 Å

g) P-1, 128.7 Å³ per formula unit, energy above the lowest 41.7 kcal/mol; a = 5.784 Å, b = 6.456 Å, c = 7.363 Å, α = 70.8 °, β = 82.6 °, γ = 88.9 °
   V: 5 to 6 O at 1.69–2.25 Å, 0 to 1 V at 2.82–2.87 Å
   O: 2 to 4 V at 1.69–2.25 Å

h) P1, 181.8 Å³ per formula unit, energy above the lowest 69.5 kcal/mol; a = 5.113 Å, b = 8.148 Å, c = 9.630 Å, α = 112.2 °, β = 92.7 °, γ = 99.5 °
   V: 4 to 5 O at 1.68–2.03 Å, 0 to 2 V at 2.77–2.84 Å
   O: 2 to 3 V at 1.68–2.03 Å

Average voltages against Li, lowest structures at 0 K

composition without Li	step	Li per unit of it	voltage against Li metal (V)	± (V)
V9O22	V9O22 to LiV18O44	0 to 0.5	3.61	0.4
V9O22	LiV18O44 to LiV9O22	0.5 to 1	3.51	0.4
V9O22	LiV9O22 to Li5V18O44	1 to 2.5	3.38	0.19
V12O29	V12O29 to LiV24O58	0 to 0.5	3.91	0.6
V12O29	LiV24O58 to Li3V24O58	0.5 to 1.5	3.68	0.3
V12O29	Li3V24O58 to Li3V12O29	1.5 to 3	3.19	0.2